## Crystal structures (calculated, machine-learned potential, ±5 kJ/mol per atom)

### Ca5HAs3O13
Space group P6_3 (No. 173), 44 atoms in the conventional cell
Cell: a = 9.759 Å, c = 6.900 Å
Ca ×2 at 0.6667 0.3333 0.9981
Ca ×2 at 0.3333 0.6667 0.0036
Ca ×6 at 0.7488 0.9931 0.7507
As ×6 at 0.5992 0.6282 0.7518
H ×2 at 0.0000 0.0000 0.9224
O ×6 at 0.3994 0.5317 0.7475
O ×6 at 0.6692 0.5034 0.7528
O ×6 at 0.6539 0.7472 0.9466
O ×6 at 0.3368 0.2489 0.0602
O ×2 at 0.0000 0.0000 0.7822
Volume 284.6 Å³ per formula unit, formation energy -5521 kJ/mol
Same arrangement of atoms: Sr5V3HO13, Ca5HP3O13, Pb5V3HO13, Ba5V3HO13

### InS2
Space group C2 (No. 5), 12 atoms in the conventional cell
Cell: a = 8.997 Å, b = 6.348 Å, c = 4.927 Å, β = 108.44 °
In ×4 at 0.3527 0.1300 0.1760
S ×4 at 0.3653 0.2528 0.6685
S ×4 at 0.0760 0.2432 0.8778
Volume 66.7 Å³ per formula unit, formation energy -133 kJ/mol

### Cu2Fe3SnP6O24
Space group P1 (No. 1), 36 atoms in the conventional cell
Cell: a = 8.247 Å, b = 8.292 Å, c = 8.482 Å, α = 117.33 °, β = 92.70 °, γ = 118.17 °
Fe ×1 at 0.8609 0.2925 0.1493
Fe ×1 at 0.6361 0.7003 0.3424
Fe ×1 at 0.3571 0.2876 0.6475
Cu ×1 at 0.0033 0.0127 0.0083
Cu ×1 at 0.5009 0.0030 0.5089
Sn ×1 at 0.1387 0.7113 0.8522
P ×1 at 0.5640 0.7822 0.0317
P ×1 at 0.2593 0.5237 0.4645
P ×1 at 0.9494 0.1995 0.7472
P ×1 at 0.4469 0.2114 0.9648
P ×1 at 0.0444 0.7934 0.2530
P ×1 at 0.7410 0.4764 0.5281
O ×1 at 0.6651 0.5862 0.4697
O ×1 at 0.4715 0.4228 0.1107
O ×1 at 0.0994 0.3385 0.2746
O ×1 at 0.8836 0.8175 0.3185
O ×1 at 0.1984 0.6533 0.6141
O ×1 at 0.4179 0.6996 0.4365
O ×1 at 0.9424 0.1677 0.9131
O ×1 at 0.7507 0.0297 0.5865
O ×1 at 0.6033 0.1858 0.0239
O ×1 at 0.5712 0.8132 0.2299
O ×1 at 0.2411 0.0300 0.9440
O ×1 at 0.0030 0.5705 0.1802
O ×1 at 0.9833 0.4215 0.8129
O ×1 at 0.7609 0.9721 0.0627
O ×1 at 0.4372 0.1738 0.7706
O ×1 at 0.3970 0.8063 0.9949
O ×1 at 0.2428 0.9664 0.4130
O ×1 at 0.0533 0.8332 0.0884
O ×1 at 0.5815 0.2987 0.5490
O ×1 at 0.8192 0.3715 0.3879
O ×1 at 0.1107 0.1831 0.6823
O ×1 at 0.8955 0.6667 0.7240
O ×1 at 0.5323 0.5715 0.8842
O ×1 at 0.3367 0.4261 0.5307
Volume 427.7 Å³ per formula unit, formation energy -7118 kJ/mol

### LiCo2P3O12
Space group P2_1/c (No. 14), 72 atoms in the conventional cell
Cell: a = 8.233 Å, b = 8.510 Å, c = 14.329 Å, β = 124.29 °
Li ×4 at 0.8397 0.7813 0.6918
Co ×4 at 0.6419 0.4651 0.8793
Co ×4 at 0.8546 0.0280 0.1043
P ×4 at 0.5363 0.8844 0.1516
P ×4 at 0.9668 0.7500 0.5129
P ×4 at 0.2226 0.6096 0.8518
O ×4 at 0.2802 0.5299 0.9617
O ×4 at 0.8415 0.6314 0.9213
O ×4 at 0.3689 0.5666 0.5303
O ×4 at 0.1161 0.0039 0.2547
O ×4 at 0.5493 0.7947 0.6574
O ×4 at 0.8230 0.3084 0.9031
O ×4 at 0.5606 0.1388 0.6135
O ×4 at 0.0298 0.1003 0.0526
O ×4 at 0.7328 0.5568 0.6794
O ×4 at 0.1190 0.1954 0.9226
O ×4 at 0.8899 0.2603 0.6735
O ×4 at 0.5097 0.4594 0.2684
Volume 207.4 Å³ per formula unit, formation energy -3168 kJ/mol